Crystal structures of Ce5Cu19P12 (computed, from a machine-learned potential, ±7 meV/atom)

A) Cm, 541.9 Å³ per formula unit, energy above the lowest 0 meV/atom
   Ce: 6 to 8 P at 2.92–3.83 Å, 10 to 12 Cu at 3.09–3.73 Å, 2 to 4 Ce at 3.91–4.15 Å
   Cu: 3 to 4 P at 2.22–2.57 Å, 0 to 8 Cu at 2.59–3.15 Å, 2 to 6 Ce at 3.09–3.73 Å
   P: 5 to 7 Cu at 2.22–2.57 Å, 2 to 4 Ce at 2.92–3.83 Å
B) P-62m, 540.0 Å³ per formula unit, energy above the lowest 1 meV/atom
   Ce: 6 to 8 P at 2.93–3.84 Å, 10 to 12 Cu at 3.09–3.70 Å, 2 to 4 Ce at 3.90–4.14 Å
   Cu: 3 to 5 P at 2.22–2.80 Å, 0 to 8 Cu at 2.58–2.84 Å, 2 to 6 Ce at 3.09–3.70 Å
   P: 5 to 7 Cu at 2.22–2.80 Å, 2 to 4 Ce at 2.93–3.84 Å

* * *

Relaxed crystal structures (±0.05 eV per atom)

LaCeCu12
Space group Pmc2_1 (No. 26), 28 atoms in the conventional cell
Cell: a = 5.069 Å, b = 10.137 Å, c = 8.085 Å
La ×2 at 0.0000 0.8132 0.7604; neighbours 19 Cu at 2.91–3.37 Å, 4 Ce at 4.81–5.08 Å, 2 La at 5.07 Å
Ce ×2 at 0.5000 0.6841 0.2400; neighbours 19 Cu at 2.88–3.38 Å, 4 La at 4.81–5.08 Å, 2 Ce at 5.07 Å
Cu ×2 at 0.5000 0.3929 0.3543; neighbours 10 Cu at 2.54–3.09 Å, 2 Ce at 3.09–3.21 Å, 2 La at 3.37 Å
Cu ×2 at 0.0000 0.1082 0.6464; neighbours 10 Cu at 2.52–3.06 Å, 2 La at 3.13–3.22 Å, 2 Ce at 3.38 Å
Cu ×2 at 0.5000 0.0048 0.6823; neighbours 9 Cu at 2.46–2.76 Å, 1 Ce at 3.19 Å, 2 La at 3.26 Å
Cu ×2 at 0.0000 0.4948 0.3184; neighbours 9 Cu at 2.46–2.75 Å, 1 La at 3.16 Å, 2 Ce at 3.24 Å
Cu ×2 at 0.5000 0.8474 0.9409; neighbours 8 Cu at 2.46–3.06 Å, 1 Ce at 2.93 Å, 2 La at 2.95 Å
Cu ×2 at 0.0000 0.6519 0.0659; neighbours 8 Cu at 2.49–3.09 Å, 2 Ce at 2.92 Å, 1 La at 2.96 Å
Cu ×2 at 0.5000 0.7647 0.5950; neighbours 9 Cu at 2.45–3.01 Å, 2 La at 2.91 Å, 1 Ce at 2.98 Å
Cu ×2 at 0.0000 0.7337 0.3984; neighbours 9 Cu at 2.45–3.01 Å, 2 Ce at 2.88 Å, 1 La at 3.04 Å
Cu ×4 at 0.7449 0.4418 0.0643; neighbours 9 Cu at 2.45–2.70 Å, 2 Ce at 3.10–3.17 Å, 1 La at 3.30 Å
Cu ×4 at 0.2462 0.0599 0.9346; neighbours 9 Cu at 2.45–2.72 Å, 2 La at 3.13–3.19 Å, 1 Ce at 3.30 Å
Volume 207.7 Å³ per formula unit, formation energy -1.78 eV per formula unit

---

MgCeCu
Space group P-62m (No. 189), 9 atoms in the conventional cell
Cell: a = 7.723 Å, c = 4.000 Å
Ce ×3 at 0.5828 0.0000 0.5000; neighbours 5 Cu at 3.06–3.22 Å, 6 Mg at 3.34–3.44 Å, 6 Ce at 4.00–4.02 Å
Mg ×3 at 0.2366 0.0000 0.0000; neighbours 4 Cu at 2.71–3.02 Å, 2 Mg at 3.17 Å, 6 Ce at 3.34–3.44 Å
Cu ×2 at 0.3333 0.6667 0.0000; neighbours 3 Mg at 3.02 Å, 6 Ce at 3.06 Å
Cu ×1 at 0.0000 0.0000 0.5000; neighbours 6 Mg at 2.71 Å, 3 Ce at 3.22 Å
Volume 68.9 Å³ per formula unit, formation energy -0.50 eV per formula unit

---

MgCeCu2
Space group P6_3/mmc (No. 194), 8 atoms in the conventional cell
Cell: a = 4.603 Å, c = 8.657 Å
Ce ×2 at 0.3333 0.6667 0.2500; neighbours 8 Cu at 2.89–3.02 Å, 6 Mg at 3.43 Å, 12 Ce at 4.60–5.08 Å
Mg ×2 at 0.0000 0.0000 0.0000; neighbours 6 Cu at 2.75 Å, 6 Ce at 3.43 Å
Cu ×4 at 0.6667 0.3333 0.0835; neighbours 3 Mg at 2.75 Å, 4 Cu at 2.88–3.03 Å, 4 Ce at 2.89–3.02 Å
Volume 79.4 Å³ per formula unit, formation energy -0.70 eV per formula unit

---

CeMn2Cu9
Space group P4/mbm (No. 127), 24 atoms in the conventional cell
Cell: a = 8.334 Å, c = 4.918 Å
Ce ×2 at 0.0000 0.0000 0.0000; neighbours 16 Cu at 3.07–3.29 Å, 4 Mn at 3.34 Å, 2 Ce at 4.92 Å
Mn ×4 at 0.6174 0.1174 0.0000; neighbours 12 Cu at 2.69–2.88 Å, 1 Mn at 2.77 Å, 2 Ce at 3.34 Å
Cu ×8 at 0.1777 0.6777 0.2425; neighbours 7 Cu at 2.38–2.56 Å, 3 Mn at 2.69–2.78 Å, 2 Ce at 3.29 Å
Cu ×8 at 0.0654 0.2113 0.5000; neighbours 8 Cu at 2.47–2.63 Å, 2 Mn at 2.88 Å, 2 Ce at 3.07 Å
Cu ×2 at 0.0000 0.5000 0.5000; neighbours 8 Cu at 2.45–2.47 Å, 4 Mn at 2.82 Å
Volume 170.8 Å³ per formula unit, formation energy -1.03 eV per formula unit

* * *

Relaxed crystal structures (±0.05 eV/atom)

### CeCuSi
Space group P-6m2 (No. 187), 3 atoms in the conventional cell
Cell: a = 4.113 Å, c = 4.095 Å
Ce ×1 at 0.3333 0.6667 0.5000; neighbours 6 Si at 3.14 Å, 6 Cu at 3.14 Å, 8 Ce at 4.09–4.11 Å
Cu ×1 at 0.6667 0.3333 0.0000; neighbours 3 Si at 2.37 Å, 6 Ce at 3.14 Å
Si ×1 at 0.0000 0.0000 0.0000; neighbours 3 Cu at 2.37 Å, 6 Ce at 3.14 Å
Volume 60.0 Å³ per formula unit, formation energy -0.644 eV/atom

---

### CeCuSi2
Space group Cmcm (No. 63), 16 atoms in the conventional cell
Cell: a = 4.199 Å, b = 16.894 Å, c = 4.038 Å
Ce ×4 at 0.0000 0.1037 0.7500; neighbours 10 Si at 3.12–3.27 Å, 5 Cu at 3.16–3.73 Å, 6 Ce at 4.04–4.20 Å
Cu ×4 at 0.0000 0.3244 0.7500; neighbours 5 Si at 2.34–2.43 Å, 5 Ce at 3.16–3.73 Å
Si ×4 at 0.0000 0.4631 0.7500; neighbours 1 Cu at 2.34 Å, 2 Si at 2.37 Å, 6 Ce at 3.12–3.17 Å
Si ×4 at 0.5000 0.2518 0.7500; neighbours 4 Cu at 2.39–2.43 Å, 4 Ce at 3.17–3.27 Å
Volume 71.6 Å³ per formula unit, formation energy -0.647 eV/atom

* * *

Crystal structures of CuCe2N2O2 (±5 kJ/mol)

1) I4/mmm, 89.8 Å³ per formula unit, relative energy 125.4 kJ/mol
   Ce: 4 N at 2.27 Å, 4 O at 2.65 Å
   Cu: 4 O at 1.95 Å
   N: 4 Ce at 2.27 Å
   O: 2 Cu at 1.95 Å, 4 Ce at 2.65 Å

2) I4/mmm, 88.1 Å³ per formula unit, relative energy 0.0 kJ/mol
   Ce: 4 O at 2.33 Å, 4 N at 2.54 Å
   Cu: 4 N at 1.93 Å
   N: 2 Cu at 1.93 Å, 4 Ce at 2.54 Å
   O: 4 Ce at 2.33 Å

* * *

Crystal structures of Mg6CeCu

A) Amm2, 185.5 Å³ per formula unit, energy above the lowest 11.7 kJ/mol
   Ce: 14 Mg at 3.18–4.13 Å, 2 Cu at 3.19 Å, 2 Ce at 4.85 Å
   Mg: 1 Cu at 2.84 Å, 7 Mg at 2.93–3.38 Å, 2 Ce at 3.35 Å
   Mg: 8 Mg at 3.12–3.38 Å, 2 Cu at 3.20 Å, 4 Ce at 4.13 Å
   Mg: 7 Mg at 2.93–3.25 Å, 2 Cu at 2.97 Å, 2 Ce at 3.20–3.71 Å
   Mg: 8 Mg at 3.06–3.12 Å, 2 Ce at 3.18 Å
   Cu: 8 Mg at 2.84–3.20 Å, 2 Ce at 3.19 Å

B) Amm2, 188.4 Å³ per formula unit, energy above the lowest 0.0 kJ/mol
   Ce: 2 Cu at 3.17 Å, 14 Mg at 3.20–4.01 Å, 2 Ce at 4.89 Å
   Mg: 1 Cu at 2.72 Å, 8 Mg at 2.93–3.47 Å, 2 Ce at 3.46–3.68 Å
   Mg: 2 Cu at 2.89 Å, 6 Mg at 2.93–3.20 Å, 2 Ce at 3.28 Å
   Mg: 8 Mg at 3.10–3.47 Å, 2 Cu at 3.32 Å, 4 Ce at 4.01 Å
   Mg: 8 Mg at 3.06–3.20 Å, 2 Ce at 3.20 Å
   Cu: 8 Mg at 2.72–3.32 Å, 2 Ce at 3.17 Å

* * *

Relaxed crystal structures (±1.2 kcal/mol per atom)

Ce5Cu19P12
Space group P-62m (No. 189), 36 atoms in the conventional cell
Cell: a = 12.648 Å, c = 3.898 Å
Ce ×3; neighbours 8 P at 2.94–3.84 Å, 10 Cu at 3.09–3.22 Å, 4 Ce at 3.90–4.14 Å
Ce ×2; neighbours 6 P at 2.93 Å, 12 Cu at 3.15–3.70 Å, 2 Ce at 3.90 Å
Cu ×6; neighbours 4 P at 2.36–2.50 Å, 5 Cu at 2.72–2.84 Å, 3 Ce at 3.15–3.18 Å
Cu ×6; neighbours 4 P at 2.37–2.45 Å, 5 Cu at 2.58–2.84 Å, 3 Ce at 3.20–3.22 Å
Cu ×3; neighbours 5 P at 2.34–2.80 Å, 8 Cu at 2.77–2.84 Å, 2 Ce at 3.70 Å
Cu ×3; neighbours 4 P at 2.33–2.42 Å, 6 Cu at 2.72–2.84 Å, 2 Ce at 3.22 Å
Cu ×1; neighbours 3 P at 2.22 Å, 6 Ce at 3.09 Å
P ×6; neighbours 7 Cu at 2.33–2.80 Å, 3 Ce at 2.93–3.84 Å
P ×3; neighbours 7 Cu at 2.34–2.50 Å, 2 Ce at 2.94 Å
P ×3; neighbours 5 Cu at 2.22–2.42 Å, 4 Ce at 3.02 Å
Volume 540.0 Å³ per formula unit, formation energy −528 kcal/mol

VN3F6
Space group P1 (No. 1), 10 atoms in the conventional cell
Cell: a = 5.828 Å, b = 6.200 Å, c = 6.367 Å, α = 109.69 °, β = 90.49 °, γ = 115.74 °
V ×1; neighbours 5 F at 1.70–1.74 Å
N ×1; neighbours 1 F at 1.33 Å
N ×1
N ×1
F ×1; neighbours 1 V at 1.71 Å
F ×1; neighbours 1 V at 1.74 Å
F ×1; neighbours 1 V at 1.70 Å
F ×1; neighbours 1 V at 1.70 Å
F ×1; neighbours 1 V at 1.74 Å
F ×1; neighbours 1 N at 1.33 Å
Volume 191.8 Å³ per formula unit, formation energy −72 kcal/mol

Pr3Se4
Space group I-43d (No. 220), 28 atoms in the conventional cell
Cell: a = 8.834 Å
Pr ×12; neighbours 8 Se at 2.98–3.13 Å
Se ×16; neighbours 6 Pr at 2.98–3.13 Å
Volume 172.3 Å³ per formula unit, formation energy −358 kcal/mol

RbTe
Space group Pmmm (No. 47), 2 atoms in the conventional cell
Cell: a = 3.242 Å, b = 4.619 Å, c = 4.803 Å
Rb ×1; neighbours 6 Rb at 3.24–4.80 Å, 8 Te at 3.71 Å
Te ×1; neighbours 2 Te at 3.24 Å, 8 Rb at 3.71 Å
Volume 71.9 Å³ per formula unit, formation energy −41 kcal/mol

LiLu2W2Cl2O8
Space group P1 (No. 1), 15 atoms in the conventional cell
Cell: a = 6.323 Å, b = 6.367 Å, c = 6.830 Å, α = 75.90 °, β = 75.82 °, γ = 65.79 °
Li ×1; neighbours 3 O at 1.93–2.31 Å, 2 Cl at 2.30 Å
Lu ×1; neighbours 6 O at 2.22–2.27 Å, 1 Cl at 2.72 Å
Lu ×1; neighbours 6 O at 2.18–2.66 Å, 2 Cl at 2.70–2.88 Å
W ×1; neighbours 4 O at 1.77–1.95 Å
W ×1; neighbours 4 O at 1.76–1.81 Å, 1 Cl at 3.19 Å
Cl ×1; neighbours 1 Li at 2.31 Å, 2 Lu at 2.72–2.88 Å
Cl ×1; neighbours 1 Li at 2.30 Å, 1 Lu at 2.70 Å, 1 W at 3.19 Å
O ×1; neighbours 1 W at 1.77 Å, 1 Lu at 2.25 Å
O ×1; neighbours 1 W at 1.76 Å, 1 Lu at 2.19 Å
O ×1; neighbours 1 W at 1.76 Å, 1 Lu at 2.27 Å, 1 Li at 2.31 Å
O ×1; neighbours 1 W at 1.78 Å, 1 Lu at 2.24 Å
O ×1; neighbours 1 W at 1.77 Å, 2 Lu at 2.22–2.66 Å
O ×1; neighbours 1 Li at 1.93 Å, 1 W at 1.95 Å, 2 Lu at 2.26–2.29 Å
O ×1; neighbours 1 W at 1.92 Å, 2 Lu at 2.18–2.23 Å
O ×1; neighbours 1 W at 1.81 Å, 1 Li at 1.96 Å, 2 Lu at 2.26–2.63 Å
Volume 239.9 Å³ per formula unit, formation energy −905 kcal/mol

Nb5N6
Space group P6_3/mcm (No. 193), 22 atoms in the conventional cell
Cell: a = 5.189 Å, c = 10.325 Å
Nb ×4; neighbours 6 N at 2.13 Å
Nb ×6; neighbours 6 N at 2.17–2.19 Å
N ×12; neighbours 5 Nb at 2.13–2.19 Å
Volume 120.4 Å³ per formula unit, formation energy −293 kcal/mol

* * *

Isostructural CuCe3TS7, T = Si, Ge and Sn, P6_3 (No. 173) (±0.03 eV/atom)

compound   a (Å)   c (Å)  volume per formula unit (Å³)  T–S distance (Å)  formation energy from the elements (eV/atom)
CuCe3SiS7  10.182  5.730  257.2                         2.09              −1.881
CuCe3GeS7  10.188  5.790  260.2                         2.17              −1.787
CuCe3SnS7  10.189  5.947  267.3                         2.34              −1.770

* * *

Mixtures of solids and their lowest-energy products at 0 K

CeF3 + BaF2: no products of lower energy found

HfSe2 + Cd: no products of lower energy found

BeS + RuS2: no products of lower energy found

Sr3N2 + GdN: no products of lower energy found